# Relaxed crystal structures (calculated, machine-learned potential, ±0.07 eV/atom)

Sr7N6Se
Space group P2_1/c (No. 14), 56 atoms in the conventional cell
Cell: a = 13.818 Å, b = 12.230 Å, c = 6.622 Å, β = 93.00 °
Sr ×4 at 0.0230 0.9754 0.7602
Sr ×4 at 0.4789 0.5738 0.6943
Sr ×4 at 0.6392 0.7744 0.5468
Sr ×4 at 0.1564 0.7244 0.8737
Sr ×4 at 0.9028 0.7403 0.8180
Sr ×4 at 0.3695 0.8315 0.6384
Sr ×4 at 0.7604 0.9979 0.9188
Se ×4 at 0.7654 0.9648 0.4211
N ×4 at 0.8673 0.9166 0.5810
N ×4 at 0.3196 0.6525 0.7420
N ×4 at 0.5403 0.8658 0.8258
N ×4 at 0.0222 0.6566 0.5814
N ×4 at 0.7377 0.6418 0.7339
N ×4 at 0.1986 0.9150 0.7118
Volume 279.4 Å³ per formula unit, formation energy -0.518 eV/atom

K2LiSbF6
Space group Fm-3m (No. 225), 40 atoms in the conventional cell
Cell: a = 8.393 Å
K ×8 at 0.2500 0.2500 0.2500
Li ×4 at 0.0000 0.0000 0.0000
Sb ×4 at 0.5000 0.5000 0.5000
F ×24 at 0.7581 0.5000 0.5000
Volume 147.8 Å³ per formula unit, formation energy -2.752 eV/atom
Same arrangement of atoms: Na2CuScCl6, Sr2TbFeO6, Rb2AgYI6, Ca2LuVO6

Na3SbCl6
Space group Fm-3m (No. 225), 40 atoms in the conventional cell
Cell: a = 10.486 Å
Na ×8 at 0.2500 0.2500 0.2500
Na ×4 at 0.0000 0.0000 0.0000
Sb ×4 at 0.5000 0.0000 0.0000
Cl ×24 at 0.2484 0.0000 0.5000
Volume 288.3 Å³ per formula unit, formation energy -1.475 eV/atom
Same arrangement of atoms: Na3InF6, Li3SbCl6, Li3VF6, Li3CrF6

Ac3Zn
Space group P6_3/mmc (No. 194), 8 atoms in the conventional cell
Cell: a = 7.524 Å, c = 5.786 Å
Ac ×6 at 0.3530 0.1765 0.7500
Zn ×2 at 0.6667 0.3333 0.2500
Volume 141.8 Å³ per formula unit, formation energy 0.068 eV/atom


# Relaxed crystal structures (±0.05 eV per atom)

### BaPdAs
Space group P-6m2 (No. 187), 3 atoms in the conventional cell
Cell: a = 4.326 Å, c = 4.699 Å
Ba ×1 at 0.6667 0.3333 0.5000; neighbours 6 As at 3.43 Å, 6 Pd at 3.43 Å, 8 Ba at 4.33–4.70 Å
As ×1 at 0.3333 0.6667 0.0000; neighbours 3 Pd at 2.50 Å, 6 Ba at 3.43 Å
Pd ×1 at 0.0000 0.0000 0.0000; neighbours 3 As at 2.50 Å, 6 Ba at 3.43 Å
Volume 76.1 Å³ per formula unit, formation energy -3.11 eV per formula unit
Same arrangement of atoms: CaPtP, SrCuSi, LiBaP, SrCuGe

---

### C2NBrO
Space group P-1 (No. 2), 10 atoms in the conventional cell
Cell: a = 3.884 Å, b = 6.448 Å, c = 7.563 Å, α = 96.84 °, β = 92.10 °, γ = 99.48 °
C ×2 at 0.9372 0.3104 0.6835; neighbours 1 O at 1.19 Å, 1 C at 1.46 Å, 1 Br at 1.89 Å
C ×2 at 0.1533 0.4960 0.7863; neighbours 1 N at 1.16 Å, 1 C at 1.46 Å
Br ×2 at 0.0256 0.0546 0.7594; neighbours 1 C at 1.89 Å
N ×2 at 0.3211 0.6425 0.8697; neighbours 1 C at 1.16 Å
O ×2 at 0.7286 0.3232 0.5676; neighbours 1 C at 1.19 Å
Volume 92.6 Å³ per formula unit, formation energy 0.15 eV per formula unit

---

### Zr6NiSb2
Space group P-62m (No. 189), 9 atoms in the conventional cell
Cell: a = 7.722 Å, c = 3.645 Å
Zr ×3 at 0.2425 0.0000 0.0000; neighbours 2 Ni at 2.61 Å, 2 Sb at 2.99 Å, 10 Zr at 3.24–3.64 Å
Zr ×3 at 0.5966 0.0000 0.5000; neighbours 4 Sb at 2.97 Å, 1 Ni at 3.11 Å, 12 Zr at 3.27–4.07 Å
Ni ×1 at 0.0000 0.0000 0.5000; neighbours 9 Zr at 2.61–3.11 Å
Sb ×2 at 0.3333 0.6667 0.0000; neighbours 9 Zr at 2.97 Å
Volume 188.2 Å³ per formula unit, formation energy -6.20 eV per formula unit
Same arrangement of atoms: Dy6FeTe2, Er6CoTe2, Ho6MnTe2, Er6MnTe2

---

### Li5IO6
Space group P3_112 (No. 151), 36 atoms in the conventional cell
Cell: a = 5.067 Å, c = 14.200 Å
Li ×3 at 0.8947 0.4473 0.0000; neighbours 6 O at 2.07–2.10 Å
Li ×3 at 0.2187 0.1094 0.5000; neighbours 6 O at 2.04–2.28 Å
Li ×3 at 0.8795 0.4398 0.5000; neighbours 6 O at 2.07–2.22 Å
Li ×3 at 0.2268 0.1134 0.0000; neighbours 6 O at 2.06–2.10 Å
Li ×3 at 0.5554 0.7777 0.5000; neighbours 6 O at 2.06–2.24 Å
I ×3 at 0.5591 0.7796 0.0000; neighbours 6 O at 1.86–1.88 Å
O ×6 at 0.5610 0.0793 0.9220; neighbours 1 I at 1.88 Å, 5 Li at 2.04–2.22 Å
O ×6 at 0.2594 0.7829 0.0748; neighbours 1 I at 1.86 Å, 5 Li at 2.06–2.28 Å
O ×6 at 0.8593 0.7785 0.9231; neighbours 1 I at 1.87 Å, 5 Li at 2.05–2.24 Å
Volume 105.2 Å³ per formula unit, formation energy -21.12 eV per formula unit
Same arrangement of atoms: Li5OsO6, Li5ReO6

---

### NdPd2Cd
Space group Fm-3m (No. 225), 16 atoms in the conventional cell
Cell: a = 6.796 Å
Nd ×4 at 0.0000 0.0000 0.5000; neighbours 8 Pd at 2.94 Å, 6 Cd at 3.40 Å, 12 Nd at 4.81 Å
Cd ×4 at 0.5000 0.0000 0.5000; neighbours 8 Pd at 2.94 Å, 6 Nd at 3.40 Å
Pd ×8 at 0.2500 0.2500 0.7500; neighbours 4 Cd at 2.94 Å, 4 Nd at 2.94 Å, 6 Pd at 3.40 Å
Volume 78.5 Å³ per formula unit, formation energy -2.83 eV per formula unit
Same arrangement of atoms: TbDyIr2, LiPaPt2

---

### TlMnOF4
Space group C2/m (No. 12), 28 atoms in the conventional cell
Cell: a = 8.783 Å, b = 7.090 Å, c = 7.129 Å, β = 111.76 °
Mn ×2 at 0.5000 0.5000 0.0000; neighbours 2 O at 1.66 Å, 4 F at 1.84–1.93 Å
Mn ×2 at 0.0000 0.0000 0.5000; neighbours 6 F at 1.79–1.87 Å
Tl ×4 at 0.4478 0.0000 0.7080; neighbours 4 F at 2.60–2.80 Å, 1 O at 3.02 Å
O ×4 at 0.1942 0.0000 0.0177; neighbours 1 Mn at 1.66 Å, 1 Tl at 3.02 Å
F ×4 at 0.4196 0.5000 0.7089; neighbours 2 Mn at 1.87–1.93 Å
F ×4 at 0.5000 0.2407 0.0000; neighbours 1 Mn at 1.84 Å, 2 Tl at 2.60 Å
F ×8 at 0.6453 0.3209 0.6245; neighbours 1 Mn at 1.79 Å, 1 Tl at 2.80 Å
Volume 103.1 Å³ per formula unit, formation energy -12.99 eV per formula unit

---

### Cr2N2O7
Space group C2/c (No. 15), 44 atoms in the conventional cell
Cell: a = 9.665 Å, b = 7.442 Å, c = 9.332 Å, β = 96.14 °
Cr ×8 at 0.1068 0.1591 0.8810; neighbours 4 O at 1.59–2.06 Å
N ×8 at 0.8435 0.6633 0.7108; neighbours 1 O at 1.16 Å
O ×8 at 0.0201 0.3252 0.9317; neighbours 1 Cr at 1.59 Å
O ×8 at 0.6859 0.5341 0.0041; neighbours 1 Cr at 1.61 Å
O ×8 at 0.7475 0.7401 0.7435; neighbours 1 N at 1.16 Å, 1 Cr at 2.06 Å
O ×4 at 0.0000 0.0330 0.7500; neighbours 2 Cr at 1.78 Å
Volume 166.8 Å³ per formula unit, formation energy -6.68 eV per formula unit

---

### MgSi2
Space group P2_1/c (No. 14), 12 atoms in the conventional cell
Cell: a = 9.792 Å, b = 3.704 Å, c = 6.414 Å, β = 102.60 °
Mg ×4 at 0.7505 0.9965 0.5835; neighbours 7 Si at 2.84–2.89 Å
Si ×4 at 0.9468 0.4993 0.8156; neighbours 3 Si at 2.37 Å, 4 Mg at 2.84–2.89 Å
Si ×4 at 0.5520 0.0058 0.8507; neighbours 3 Si at 2.36 Å, 3 Mg at 2.85 Å
Volume 56.8 Å³ per formula unit, formation energy 0.17 eV per formula unit